Relaxed crystal structures (calculated, ±1.2 kcal/mol per atom)

SrO
Space group Pm-3m (No. 221), 2 atoms in the conventional cell
Cell: a = 3.087 Å
Sr ×1 at 0.5000 0.5000 0.5000; neighbours 8 O at 2.67 Å
O ×1 at 0.0000 0.0000 0.0000; neighbours 8 Sr at 2.67 Å
Volume 29.4 Å³ per formula unit, formation energy -124 kcal/mol
Same arrangement of atoms: ZnN, CeSe, CsSe

Cr2As6O19
Space group P2/c (No. 13), 54 atoms in the conventional cell
Cell: a = 11.085 Å, b = 4.964 Å, c = 17.007 Å, β = 130.39 °
Cr ×2 at 0.5000 0.0000 0.5000; neighbours 6 O at 1.86–1.94 Å
Cr ×2 at 0.0000 0.0000 0.0000; neighbours 6 O at 1.95 Å
As ×4 at 0.7400 0.5017 0.6304; neighbours 4 O at 1.64–1.72 Å
As ×4 at 0.9778 0.5223 0.8702; neighbours 4 O at 1.63–1.74 Å
As ×4 at 0.3845 0.0682 0.6343; neighbours 4 O at 1.66–1.74 Å
O ×4 at 0.8383 0.3654 0.7515; neighbours 2 As at 1.72–1.74 Å
O ×4 at 0.6760 0.2388 0.5539; neighbours 1 As at 1.64 Å, 1 Cr at 1.93 Å
O ×4 at 0.0661 0.2777 0.9540; neighbours 1 As at 1.63 Å, 1 Cr at 1.95 Å
O ×4 at 0.4538 0.1768 0.5739; neighbours 1 As at 1.72 Å, 1 Cr at 1.86 Å
O ×4 at 0.7990 0.1865 0.9345; neighbours 1 As at 1.66 Å, 1 Cr at 1.96 Å
O ×2 at 0.5000 0.2464 0.7500; neighbours 2 As at 1.74 Å
O ×4 at 0.6290 0.7516 0.6146; neighbours 1 As at 1.64 Å, 1 Cr at 1.94 Å
O ×4 at 0.8950 0.7906 0.8731; neighbours 1 As at 1.64 Å, 1 Cr at 1.96 Å
O ×4 at 0.8873 0.6557 0.6394; neighbours 2 As at 1.72–1.74 Å
O ×4 at 0.4198 0.7423 0.6691; neighbours 1 As at 1.68 Å
Volume 356.4 Å³ per formula unit, formation energy -881 kcal/mol

Nd10Se19
Space group P1 (No. 1), 58 atoms in the conventional cell
Cell: a = 8.229 Å, b = 9.305 Å, c = 18.474 Å, α = 89.36 °, β = 89.93 °, γ = 89.92 °
Nd ×1 at 0.8594 0.3227 0.8987; neighbours 9 Se at 2.89–3.25 Å
Nd ×1 at 0.8872 0.1202 0.0935; neighbours 8 Se at 2.95–3.20 Å
Nd ×1 at 0.8780 0.9294 0.2963; neighbours 8 Se at 2.97–3.05 Å
Nd ×1 at 0.8762 0.7301 0.4969; neighbours 9 Se at 2.99–3.22 Å
Nd ×1 at 0.1387 0.2664 0.5091; neighbours 9 Se at 2.88–3.24 Å
Nd ×1 at 0.1090 0.0758 0.7075; neighbours 8 Se at 2.94–3.17 Å
Nd ×1 at 0.1240 0.8699 0.9065; neighbours 8 Se at 2.97–3.07 Å
Nd ×1 at 0.1269 0.6693 0.1073; neighbours 9 Se at 2.98–3.22 Å
Nd ×1 at 0.1350 0.4744 0.3088; neighbours 8 Se at 2.93–3.20 Å
Nd ×1 at 0.3883 0.1389 0.0935; neighbours 9 Se at 2.91–3.26 Å
Nd ×1 at 0.3597 0.3437 0.8882; neighbours 9 Se at 2.92–3.22 Å
Nd ×1 at 0.3888 0.9426 0.2983; neighbours 9 Se at 3.00–3.13 Å
Nd ×1 at 0.3739 0.7307 0.4967; neighbours 9 Se at 2.96–3.12 Å
Nd ×1 at 0.3732 0.5309 0.6919; neighbours 8 Se at 2.87–3.10 Å
Nd ×1 at 0.6397 0.2718 0.4942; neighbours 9 Se at 2.92–3.23 Å
Nd ×1 at 0.6085 0.0651 0.7006; neighbours 9 Se at 2.90–3.23 Å
Nd ×1 at 0.6122 0.8581 0.9027; neighbours 9 Se at 3.00–3.13 Å
Nd ×1 at 0.6284 0.6678 0.1059; neighbours 9 Se at 2.97–3.12 Å
Nd ×1 at 0.6281 0.4750 0.3026; neighbours 8 Se at 2.86–3.12 Å
Nd ×1 at 0.8648 0.5218 0.6957; neighbours 8 Se at 2.91–3.21 Å
Se ×1 at 0.8574 0.8361 0.6623; neighbours 1 Se at 2.56 Å, 4 Nd at 2.98–3.22 Å
Se ×1 at 0.8833 0.6400 0.8579; neighbours 1 Se at 2.51 Å, 4 Nd at 3.05–3.21 Å
Se ×1 at 0.8787 0.4368 0.0642; neighbours 1 Se at 2.46 Å, 4 Nd at 2.99–3.25 Å
Se ×1 at 0.8684 0.2392 0.6209; neighbours 5 Nd at 2.96–3.05 Å
Se ×1 at 0.8686 0.0363 0.8241; neighbours 5 Nd at 2.94–3.14 Å
Se ×1 at 0.9105 0.0538 0.4474; neighbours 1 Se at 2.51 Å, 4 Nd at 2.97–3.15 Å
Se ×1 at 0.8833 0.6417 0.2257; neighbours 5 Nd at 2.96–3.06 Å
Se ×1 at 0.8857 0.4475 0.4212; neighbours 5 Nd at 2.92–3.12 Å
Se ×1 at 0.1416 0.3396 0.1624; neighbours 1 Se at 2.55 Å, 4 Nd at 2.99–3.22 Å
Se ×1 at 0.1264 0.1602 0.9764; neighbours 5 Nd at 2.95–3.06 Å
Se ×1 at 0.0905 0.5510 0.9471; neighbours 1 Se at 2.51 Å, 4 Nd at 3.00–3.18 Å
Se ×1 at 0.1299 0.9595 0.1794; neighbours 5 Nd at 2.95–3.13 Å
Se ×1 at 0.1171 0.1443 0.3580; neighbours 1 Se at 2.51 Å, 4 Nd at 3.03–3.20 Å
Se ×1 at 0.1337 0.7604 0.3786; neighbours 5 Nd at 2.96–3.07 Å
Se ×1 at 0.1190 0.5536 0.5788; neighbours 5 Nd at 2.96–3.06 Å
Se ×1 at 0.1224 0.9350 0.5635; neighbours 1 Se at 2.47 Å, 4 Nd at 2.98–3.24 Å
Se ×1 at 0.1133 0.3618 0.7746; neighbours 5 Nd at 2.91–3.12 Å
Se ×1 at 0.3459 0.6704 0.8294; neighbours 4 Nd at 2.87–3.22 Å, 1 Se at 2.88 Å
Se ×1 at 0.3752 0.2429 0.6231; neighbours 5 Nd at 2.88–3.23 Å
Se ×1 at 0.3235 0.8474 0.6525; neighbours 1 Se at 2.47 Å, 4 Nd at 2.95–3.23 Å
Se ×1 at 0.3761 0.4612 0.0383; neighbours 1 Se at 2.45 Å, 4 Nd at 3.00–3.16 Å
Se ×1 at 0.3652 0.0468 0.8219; neighbours 5 Nd at 3.00–3.06 Å
Se ×1 at 0.3719 0.2571 0.2453; neighbours 1 Se at 2.55 Å, 4 Nd at 3.03–3.12 Å
Se ×1 at 0.3710 0.8451 0.0246; neighbours 5 Nd at 2.99–3.07 Å
Se ×1 at 0.4068 0.0430 0.4562; neighbours 1 Se at 2.46 Å, 4 Nd at 2.96–3.19 Å
Se ×1 at 0.3806 0.6499 0.2239; neighbours 5 Nd at 2.98–3.06 Å
Se ×1 at 0.3797 0.4435 0.4234; neighbours 5 Nd at 2.94–3.04 Å
Se ×1 at 0.6262 0.7528 0.7455; neighbours 2 Se at 2.56–2.88 Å, 4 Nd at 3.02–3.10 Å
Se ×1 at 0.6203 0.1504 0.9746; neighbours 5 Nd at 2.89–3.21 Å
Se ×1 at 0.5936 0.5435 0.9570; neighbours 1 Se at 2.45 Å, 4 Nd at 2.97–3.19 Å
Se ×1 at 0.6326 0.9574 0.1757; neighbours 5 Nd at 2.99–3.03 Å
Se ×1 at 0.6760 0.3474 0.1520; neighbours 1 Se at 2.46 Å, 4 Nd at 2.95–3.26 Å
Se ×1 at 0.6556 0.1721 0.3293; neighbours 4 Nd at 2.86–3.20 Å
Se ×1 at 0.6233 0.9622 0.5385; neighbours 1 Se at 2.46 Å, 4 Nd at 2.99–3.16 Å
Se ×1 at 0.6313 0.7592 0.3776; neighbours 5 Nd at 2.97–3.06 Å
Se ×1 at 0.6236 0.5552 0.5745; neighbours 5 Nd at 2.98–3.04 Å
Se ×1 at 0.6196 0.3534 0.7761; neighbours 5 Nd at 2.95–3.04 Å
Se ×1 at 0.8723 0.8374 0.0233; neighbours 5 Nd at 2.95–3.10 Å
Volume 707.2 Å³ per formula unit, formation energy -1309 kcal/mol

Ca6CuCd32
Space group Pm-3 (No. 200), 39 atoms in the conventional cell
Cell: a = 9.511 Å
Ca ×6 at 0.7038 0.5000 0.0000; neighbours 16 Cd at 3.27–3.76 Å, 1 Ca at 3.88 Å
Cd ×6 at 0.8260 0.0000 0.5000; neighbours 9 Cd at 2.84–3.42 Å, 4 Ca at 3.27–3.66 Å
Cd ×8 at 0.7814 0.7814 0.7814; neighbours 9 Cd at 2.95–3.42 Å, 3 Ca at 3.47 Å
Cd ×6 at 0.7622 0.0000 0.0000; neighbours 10 Cd at 2.95–3.20 Å, 2 Ca at 3.76 Å
Cd ×12 at 0.5000 0.6509 0.7587; neighbours 8 Cd at 2.84–3.03 Å, 1 Cu at 2.85 Å, 3 Ca at 3.33–3.36 Å
Cu ×1 at 0.5000 0.5000 0.5000; neighbours 12 Cd at 2.85 Å
Volume 860.4 Å³ per formula unit, formation energy -186 kcal/mol

Li7Cr5O12
Space group P-1 (No. 2), 24 atoms in the conventional cell
Cell: a = 4.961 Å, b = 4.961 Å, c = 9.621 Å, α = 85.35 °, β = 79.86 °, γ = 60.52 °
Li ×2 at 0.7544 0.0052 0.2547; neighbours 6 O at 2.00–2.16 Å
Li ×2 at 0.4116 0.6702 0.2552; neighbours 6 O at 2.02–2.14 Å
Li ×2 at 0.9232 0.6728 0.7453; neighbours 6 O at 2.00–2.16 Å
Li ×1 at 0.0000 0.0000 0.5000; neighbours 6 O at 2.08 Å
Cr ×2 at 0.6714 0.6714 0.5000; neighbours 6 O at 1.86–1.97 Å
Cr ×1 at 0.5000 0.0000 0.0000; neighbours 6 O at 1.98 Å
Cr ×2 at 0.1669 0.6660 0.0004; neighbours 6 O at 1.97–1.99 Å
O ×2 at 0.5401 0.6642 0.8864; neighbours 3 Cr at 1.97 Å, 3 Li at 2.13–2.16 Å
O ×2 at 0.3207 0.6422 0.6111; neighbours 2 Cr at 1.94 Å, 4 Li at 2.02–2.10 Å
O ×2 at 0.6082 0.9898 0.6133; neighbours 2 Cr at 1.86–1.97 Å, 4 Li at 2.00–2.14 Å
O ×2 at 0.0276 0.6460 0.3867; neighbours 2 Cr at 1.86–1.97 Å, 4 Li at 2.00–2.14 Å
O ×2 at 0.7926 0.6690 0.1136; neighbours 3 Cr at 1.97 Å, 3 Li at 2.12–2.16 Å
O ×2 at 0.1256 0.0027 0.1155; neighbours 3 Cr at 1.98 Å, 3 Li at 2.07–2.13 Å
Volume 202.9 Å³ per formula unit, formation energy -1286 kcal/mol

InSiTe3
Space group P1 (No. 1), 5 atoms in the conventional cell
Cell: a = 3.948 Å, b = 6.559 Å, c = 6.877 Å, α = 62.36 °, β = 76.21 °, γ = 84.85 °
In ×1 at 0.1549 0.7178 0.6777; neighbours 5 Te at 2.87–3.19 Å
Si ×1 at 0.3928 0.0114 0.0278; neighbours 4 Te at 2.46–2.68 Å
Te ×1 at 0.7996 0.0113 0.2896; neighbours 2 Si at 2.59–2.68 Å, 2 In at 3.05–3.19 Å
Te ×1 at 0.5113 0.6269 0.0264; neighbours 1 Si at 2.53 Å, 2 In at 2.87–2.93 Å
Te ×1 at 0.3484 0.2993 0.6451; neighbours 1 Si at 2.46 Å, 1 In at 2.88 Å
Volume 153.1 Å³ per formula unit, formation energy -9 kcal/mol